Crystal structures (computed, machine-learned potential, ±0.05 eV/atom)

### La4Er11S22
Space group C2/m (No. 12), 74 atoms in the conventional cell
Cell: a = 38.882 Å, b = 3.957 Å, c = 11.294 Å, β = 91.84 °
La ×4 at 0.1044 0.0000 0.0123; neighbours 8 S at 2.93–3.05 Å
La ×4 at 0.3671 0.0000 0.3509; neighbours 8 S at 2.93–3.32 Å
Er ×4 at 0.2977 0.5000 0.0572; neighbours 7 S at 2.68–2.86 Å
Er ×4 at 0.4620 0.0000 0.2721; neighbours 6 S at 2.63–2.76 Å
Er ×4 at 0.1586 0.5000 0.2998; neighbours 6 S at 2.63–2.78 Å
Er ×4 at 0.2633 0.0000 0.3509; neighbours 6 S at 2.64–2.75 Å
Er ×4 at 0.0697 0.0000 0.3601; neighbours 6 S at 2.64–2.76 Å
Er ×2 at 0.0000 0.0000 0.0000; neighbours 6 S at 2.71–2.73 Å
S ×4 at 0.0871 0.0000 0.7526; neighbours 2 Er at 2.76 Å, 3 La at 2.93–2.99 Å
S ×4 at 0.1897 0.0000 0.6916; neighbours 3 Er at 2.75–2.86 Å, 2 La at 2.99 Å
S ×4 at 0.2798 0.0000 0.5891; neighbours 4 Er at 2.67–2.75 Å
S ×4 at 0.4432 0.0000 0.4932; neighbours 3 Er at 2.63 Å, 1 La at 3.32 Å
S ×4 at 0.1354 0.0000 0.4503; neighbours 3 Er at 2.72–2.78 Å, 2 La at 3.00 Å
S ×4 at 0.0931 0.5000 0.2128; neighbours 3 Er at 2.70–2.76 Å, 2 La at 3.05 Å
S ×4 at 0.4537 0.0000 0.0316; neighbours 3 Er at 2.71–2.72 Å, 2 La at 3.03 Å
S ×4 at 0.3498 0.0000 0.0918; neighbours 2 Er at 2.85 Å, 3 La at 2.93–2.98 Å
S ×4 at 0.1694 0.0000 0.1525; neighbours 3 Er at 2.63–2.73 Å, 1 La at 2.94 Å
S ×4 at 0.0078 0.0000 0.2407; neighbours 4 Er at 2.69–2.73 Å
S ×4 at 0.2552 0.0000 0.1183; neighbours 4 Er at 2.64–2.81 Å
Volume 868.4 Å³ per formula unit, formation energy -2.454 eV/atom

### LaErS3
Space group Pnma (No. 62), 60 atoms in the conventional cell
Cell: a = 16.409 Å, b = 3.992 Å, c = 21.293 Å
La ×4 at 0.1699 0.2500 0.9132; neighbours 8 S at 2.85–3.04 Å
La ×4 at 0.3404 0.2500 0.7537; neighbours 8 S at 2.89–3.54 Å
La ×4 at 0.3070 0.2500 0.0789; neighbours 8 S at 2.88–3.06 Å
Er ×4 at 0.0950 0.7500 0.7502; neighbours 6 S at 2.65–2.78 Å
Er ×4 at 0.5575 0.2500 0.0700; neighbours 6 S at 2.60–2.77 Å
Er ×4 at 0.5662 0.7500 0.4208; neighbours 7 S at 2.69–2.83 Å
S ×4 at 0.1590 0.7500 0.4375; neighbours 2 Er at 2.60 Å, 2 La at 2.85–3.06 Å
S ×4 at 0.7091 0.7500 0.4831; neighbours 1 Er at 2.69 Å, 4 La at 2.88–3.04 Å
S ×4 at 0.9412 0.7500 0.4419; neighbours 3 Er at 2.73–2.77 Å, 2 La at 3.01 Å
S ×4 at 0.1469 0.2500 0.1481; neighbours 2 Er at 2.81 Å, 3 La at 3.01 Å
S ×4 at 0.5516 0.2500 0.1937; neighbours 2 Er at 2.64–2.69 Å, 2 La at 2.89 Å
S ×4 at 0.8236 0.7500 0.3152; neighbours 2 Er at 2.78 Å, 3 La at 3.02–3.07 Å
S ×4 at 0.0354 0.2500 0.8178; neighbours 3 Er at 2.65–2.76 Å, 2 La at 3.00–3.54 Å
S ×4 at 0.9573 0.2500 0.0522; neighbours 3 Er at 2.74–2.83 Å, 2 La at 2.98 Å
S ×4 at 0.7692 0.2500 0.1784; neighbours 1 Er at 2.70 Å, 4 La at 2.96–3.05 Å
Volume 116.2 Å³ per formula unit, formation energy -2.477 eV/atom

### La10Er9S27
Space group C2/m (No. 12), 92 atoms in the conventional cell
Cell: a = 29.526 Å, b = 3.934 Å, c = 21.707 Å, β = 122.07 °
La ×4 at 0.1277 0.0000 0.7095; neighbours 8 S at 2.86–3.30 Å
La ×4 at 0.5436 0.5000 0.1933; neighbours 8 S at 2.91–3.68 Å
La ×4 at 0.6164 0.5000 0.8921; neighbours 8 S at 2.92–3.15 Å
La ×4 at 0.3192 0.5000 0.6036; neighbours 7 S at 2.92–2.99 Å
La ×4 at 0.3009 0.5000 0.7799; neighbours 8 S at 2.94–3.15 Å
Er ×4 at 0.1792 0.0000 0.5755; neighbours 6 S at 2.65–2.73 Å
Er ×4 at 0.5736 0.0000 0.0280; neighbours 6 S at 2.64–2.75 Å
Er ×2 at 0.5000 0.5000 0.5000; neighbours 6 S at 2.72–2.74 Å
Er ×4 at 0.2526 0.5000 0.9127; neighbours 7 S at 2.73–2.82 Å
Er ×4 at 0.5264 0.0000 0.3593; neighbours 6 S at 2.66–2.75 Å
S ×4 at 0.1779 0.5000 0.6596; neighbours 2 Er at 2.70 Å, 3 La at 2.99–3.15 Å
S ×4 at 0.3006 0.0000 0.0149; neighbours 3 Er at 2.73–2.75 Å, 2 La at 2.95 Å
S ×4 at 0.6071 0.0000 0.1676; neighbours 1 Er at 2.64 Å, 4 La at 2.97–3.04 Å
S ×4 at 0.4523 0.0000 0.3989; neighbours 3 Er at 2.72–2.74 Å, 2 La at 3.01 Å
S ×4 at 0.4591 0.0000 0.1145; neighbours 1 Er at 2.71 Å, 4 La at 2.91 Å
S ×4 at 0.2459 0.0000 0.8198; neighbours 2 Er at 2.75 Å, 3 La at 2.96–3.01 Å
S ×4 at 0.3592 0.5000 0.9477; neighbours 3 Er at 2.64–2.82 Å, 2 La at 3.09–3.15 Å
S ×4 at 0.5944 0.0000 0.3140; neighbours 1 Er at 2.66 Å, 4 La at 2.96 Å
S ×4 at 0.5752 0.5000 0.4629; neighbours 4 Er at 2.73–2.75 Å
S ×4 at 0.7160 0.0000 0.3311; neighbours 1 Er at 2.65 Å, 4 La at 2.92–2.94 Å
S ×4 at 0.7998 0.5000 0.4927; neighbours 2 Er at 2.72 Å, 3 La at 2.92–2.99 Å
S ×4 at 0.5271 0.5000 0.7348; neighbours 2 Er at 2.67 Å, 3 La at 3.01–3.30 Å
S ×4 at 0.6444 0.0000 0.8153; neighbours 1 Er at 2.74 Å, 4 La at 2.86–2.97 Å
S ×2 at 0.5000 0.5000 0.0000; neighbours 4 Er at 2.75 Å, 2 La at 3.68 Å
Volume 1068.1 Å³ per formula unit, formation energy -2.489 eV/atom

### LaErSe2
Space group R-3m (No. 166), 12 atoms in the conventional cell
Cell: a = 4.078 Å, c = 20.839 Å
La ×3 at 0.0000 0.0000 0.5000; neighbours 6 Se at 3.03 Å
Er ×3 at 0.3333 0.6667 0.6667; neighbours 6 Se at 2.83 Å
Se ×6 at 0.3333 0.6667 0.4083; neighbours 3 Er at 2.83 Å, 3 La at 3.03 Å
Volume 100.0 Å³ per formula unit, formation energy -2.117 eV/atom
Same arrangement of atoms: In2AsTe, NaBiS2, MgMnN2, KSmS2

### LaEr4Se7
Space group Cm (No. 8), 24 atoms in the conventional cell
Cell: a = 13.392 Å, b = 3.957 Å, c = 12.133 Å, β = 104.44 °
La ×2 at 0.6137 0.5000 0.4197; neighbours 6 Se at 2.91–3.06 Å
Er ×2 at 0.8859 0.0000 0.5831; neighbours 6 Se at 2.74–2.95 Å
Er ×2 at 0.9983 0.0000 0.9961; neighbours 6 Se at 2.76–2.85 Å
Er ×2 at 0.8000 0.5000 0.1835; neighbours 7 Se at 2.82–3.02 Å
Er ×2 at 0.6978 0.0000 0.8141; neighbours 7 Se at 2.83–3.04 Å
Se ×2 at 0.9539 0.0000 0.2060; neighbours 3 Er at 2.76–2.82 Å, 1 La at 2.92 Å
Se ×2 at 0.5422 0.5000 0.7851; neighbours 4 Er at 2.77–2.83 Å
Se ×2 at 0.6561 0.0000 0.0488; neighbours 5 Er at 2.85–3.03 Å
Se ×2 at 0.8398 0.5000 0.9496; neighbours 5 Er at 2.85–3.02 Å
Se ×2 at 0.7631 0.5000 0.6556; neighbours 4 Er at 2.85–3.04 Å, 1 La at 3.06 Å
Se ×2 at 0.7535 0.0000 0.3494; neighbours 3 Er at 2.95–3.00 Å, 2 La at 2.99 Å
Se ×2 at 0.9954 0.5000 0.5089; neighbours 2 Er at 2.74 Å, 2 La at 2.91 Å
Volume 311.3 Å³ per formula unit, formation energy -2.147 eV/atom

### LaErTl2
Space group Fm-3m (No. 225), 16 atoms in the conventional cell
Cell: a = 7.656 Å
La ×4 at 0.0000 0.5000 0.0000; neighbours 8 Tl at 3.32 Å, 6 Er at 3.83 Å
Er ×4 at 0.0000 0.0000 0.0000; neighbours 8 Tl at 3.32 Å, 6 La at 3.83 Å
Tl ×8 at 0.7500 0.2500 0.2500; neighbours 4 La at 3.32 Å, 4 Er at 3.32 Å
Volume 112.2 Å³ per formula unit, formation energy -0.522 eV/atom
Same arrangement of atoms: MgLuZn2, Mg2LuSc, LiTbIn2, Be2PtAu

---

### LiEr4Zr4O14
Space group Pmm2 (No. 25), 23 atoms in the conventional cell
Cell: a = 3.462 Å, b = 7.547 Å, c = 11.052 Å
Li ×1 at 0.0000 0.5000 0.7007
Er ×2 at 0.5000 0.2411 0.2460
Er ×1 at 0.0000 0.0000 0.5379
Er ×1 at 0.0000 0.5000 0.9964
Zr ×1 at 0.0000 0.0000 0.0064
Zr ×1 at 0.0000 0.5000 0.4547
Zr ×2 at 0.5000 0.2260 0.7724
O ×1 at 0.5000 0.0000 0.1211
O ×2 at 0.0000 0.2187 0.3948
O ×1 at 0.5000 0.0000 0.6495
O ×1 at 0.5000 0.5000 0.5507
O ×2 at 0.0000 0.2355 0.8991
O ×2 at 0.0000 0.2576 0.6656
O ×1 at 0.5000 0.0000 0.8835
O ×1 at 0.5000 0.5000 0.8093
O ×2 at 0.0000 0.2822 0.1310
O ×1 at 0.5000 0.5000 0.3220
Volume 288.8 Å³ per formula unit, formation energy −3.557 eV/atom

---

### LiEr2Rh
Space group Fm-3m (No. 225), 16 atoms in the conventional cell
Cell: a = 6.856 Å
Li ×4 at 0.0000 0.0000 0.0000
Er ×8 at 0.7500 0.7500 0.7500
Rh ×4 at 0.5000 0.5000 0.5000
Volume 80.6 Å³ per formula unit, formation energy −0.478 eV/atom

---

### LiErS2
Space group P4/mmm (No. 123), 4 atoms in the conventional cell
Cell: a = 3.860 Å, c = 5.232 Å
Li ×1 at 0.5000 0.5000 0.0000
Er ×1 at 0.0000 0.0000 0.5000
S ×1 at 0.5000 0.5000 0.5000
S ×1 at 0.0000 0.0000 0.0000
Volume 78.0 Å³ per formula unit, formation energy −2.060 eV/atom

---

### LiErS2
Space group I4_1/amd (No. 141), 16 atoms in the conventional cell, origin choice 2
Cell: a = 5.358 Å, c = 11.037 Å
Li ×4 at 0.0000 0.2500 0.3750
Er ×4 at 0.0000 0.7500 0.1250
S ×8 at 0.0000 0.2500 0.1187
Volume 79.2 Å³ per formula unit, formation energy −2.131 eV/atom

---

### LiErS2
Space group R-3m (No. 166), 12 atoms in the conventional cell
Cell: a = 3.857 Å, c = 18.267 Å
Li ×3 at 0.3333 0.6667 0.1667
Er ×3 at 0.0000 0.0000 0.0000
S ×6 at 0.0000 0.0000 0.2500
Volume 78.4 Å³ per formula unit, formation energy −2.138 eV/atom

---

### LiErSe2
Space group R-3m (No. 166), 12 atoms in the conventional cell
Cell: a = 4.017 Å, c = 19.153 Å
Li ×3 at 0.3333 0.6667 0.1667
Er ×3 at 0.0000 0.0000 0.0000
Se ×6 at 0.0000 0.0000 0.2494
Volume 89.2 Å³ per formula unit, formation energy −1.964 eV/atom